Relaxed crystal structures (calculated, machine-learned potential, ±1.2 kcal/mol per atom)

In2GaAs3
Space group I-4m2 (No. 119), 12 atoms in the conventional cell
Cell: a = 4.178 Å, c = 17.806 Å
In ×4 at 0.5000 0.0000 0.5870; neighbours 4 As at 2.60 Å
Ga ×2 at 0.0000 0.5000 0.7500; neighbours 4 As at 2.48 Å
As ×2 at 0.0000 0.0000 0.5000; neighbours 4 In at 2.60 Å
As ×4 at 0.5000 0.5000 0.3255; neighbours 2 Ga at 2.48 Å, 2 In at 2.61 Å
Volume 155.4 Å³ per formula unit, formation energy -50 kcal/mol

Li2FeBPO7
Space group P-1 (No. 2), 24 atoms in the conventional cell
Cell: a = 4.890 Å, b = 6.334 Å, c = 8.369 Å, α = 95.21 °, β = 93.36 °, γ = 95.38 °
Li ×2 at 0.3410 0.4845 0.7849; neighbours 5 O at 1.89–2.23 Å
Li ×2 at 0.2571 0.9459 0.7586; neighbours 4 O at 1.86–2.25 Å
Fe ×2 at 0.8045 0.2529 0.6626; neighbours 6 O at 1.86–2.05 Å
B ×2 at 0.7354 0.2468 0.9430; neighbours 3 O at 1.30–1.41 Å
P ×2 at 0.7184 0.7404 0.5749; neighbours 4 O at 1.52–1.55 Å
O ×2 at 0.3013 0.7460 0.9045; neighbours 1 B at 1.30 Å, 2 Li at 1.86–1.89 Å
O ×2 at 0.9814 0.2903 0.8674; neighbours 1 B at 1.41 Å, 1 Fe at 1.86 Å, 1 Li at 2.23 Å
O ×2 at 0.5350 0.2047 0.8124; neighbours 1 B at 1.41 Å, 1 Fe at 1.89 Å, 2 Li at 2.03–2.11 Å
O ×2 at 0.8873 0.9405 0.6549; neighbours 1 P at 1.52 Å, 1 Li at 1.96 Å, 1 Fe at 2.05 Å
O ×2 at 0.7043 0.5610 0.6833; neighbours 1 P at 1.52 Å, 1 Li at 2.05 Å, 1 Fe at 2.05 Å
O ×2 at 0.1524 0.3329 0.5826; neighbours 1 P at 1.55 Å, 1 Fe at 1.91 Å, 1 Li at 2.00 Å
O ×2 at 0.4204 0.7956 0.5348; neighbours 1 P at 1.55 Å, 1 Fe at 1.91 Å, 1 Li at 2.25 Å
Volume 128.2 Å³ per formula unit, formation energy -618 kcal/mol